Relaxed crystal structures (computed, ±3 kJ/mol per atom)

Li4NbO4
Space group Cmcm (No. 63), 36 atoms in the conventional cell
Cell: a = 8.276 Å, b = 6.917 Å, c = 6.436 Å
Li ×8 at 0.8446 0.0000 0.0000; neighbours 4 O at 1.95–1.99 Å
Li ×8 at 0.6422 0.7750 0.7500; neighbours 4 O at 1.96–1.97 Å
Nb ×4 at 0.5000 0.8460 0.2500; neighbours 4 O at 1.91–1.94 Å
O ×8 at 0.7162 0.0463 0.7500; neighbours 1 Nb at 1.94 Å, 4 Li at 1.95–1.97 Å
O ×8 at 0.5000 0.2807 0.4857; neighbours 1 Nb at 1.91 Å, 4 Li at 1.96–1.99 Å
Volume 92.1 Å³ per formula unit, formation energy -2016 kJ/mol

Li4NbO4
Space group I4/m (No. 87), 18 atoms in the conventional cell
Cell: a = 7.618 Å, c = 3.254 Å
Li ×8 at 0.6573 0.1654 0.5000; neighbours 4 O at 1.92–2.05 Å
Nb ×2 at 0.0000 0.0000 0.0000; neighbours 4 O at 1.93 Å
O ×8 at 0.5790 0.7410 0.5000; neighbours 4 Li at 1.92–2.05 Å, 1 Nb at 1.93 Å
Volume 94.4 Å³ per formula unit, formation energy -2027 kJ/mol

Li17Nb18O54
Space group P1 (No. 1), 89 atoms in the conventional cell
Cell: a = 8.859 Å, b = 9.688 Å, c = 11.615 Å, α = 79.38 °, β = 75.24 °, γ = 81.32 °
Li: neighbours 6 O at 1.97–2.47 Å
Nb: neighbours 6 O at 1.83–2.25 Å
O: neighbours 2 Nb at 1.83–2.25 Å, 1 to 2 Li at 1.97–2.47 Å
Volume 941.8 Å³ per formula unit, formation energy -23626 kJ/mol

LiNb10O18
Space group P2_1/c (No. 14), 58 atoms in the conventional cell
Cell: a = 7.817 Å, b = 9.229 Å, c = 10.282 Å, β = 110.60 °
Li ×2 at 0.5000 0.5000 0.0000
Nb ×4 at 0.5041 0.8843 0.1687; neighbours 5 O at 2.06–2.17 Å, 4 Nb at 2.79–2.86 Å
Nb ×4 at 0.6960 0.6279 0.4816; neighbours 5 O at 2.04–2.25 Å, 4 Nb at 2.75–2.86 Å
Nb ×4 at 0.6801 0.1309 0.1221; neighbours 5 O at 2.02–2.17 Å, 4 Nb at 2.75–2.83 Å
Nb ×4 at 0.8978 0.1294 0.4394; neighbours 6 O at 1.97–2.14 Å
Nb ×4 at 0.8963 0.6128 0.2701; neighbours 6 O at 1.93–2.05 Å
O ×4 at 0.5090 0.7664 0.3525; neighbours 3 Nb at 2.02–2.17 Å
O ×4 at 0.6962 0.2466 0.4596; neighbours 3 Nb at 1.98–2.09 Å
O ×4 at 0.7030 0.0132 0.3035; neighbours 3 Nb at 1.98–2.11 Å
O ×4 at 0.7010 0.5072 0.3039; neighbours 3 Nb at 1.94–2.15 Å
O ×4 at 0.7014 0.7457 0.1472; neighbours 3 Nb at 2.02–2.07 Å
O ×4 at 0.9162 0.7455 0.4306; neighbours 3 Nb at 1.97–2.25 Å
O ×4 at 0.9139 0.2363 0.2745; neighbours 3 Nb at 2.00–2.17 Å
O ×4 at 0.9010 0.0029 0.1085; neighbours 3 Nb at 1.93–2.14 Å
O ×4 at 0.8914 0.5074 0.0979; neighbours 3 Nb at 2.01–2.14 Å
Volume 347.2 Å³ per formula unit, formation energy -7331 kJ/mol